# Isostructural K2ASbBr6, A = Cu, Ag and Au, Fm-3m (No. 225) (computed, from a machine-learned potential, ±3 kJ/mol per atom)

{"compound": "K2CuSbBr6", "a (Å)": "10.725", "volume per formula unit (Å³)": "308.4", "A–Br distance (Å)": "2.60", "energy of formation (kJ/mol)": "-1067"}
{"compound": "K2AgSbBr6", "a (Å)": "11.005", "volume per formula unit (Å³)": "333.2", "A–Br distance (Å)": "2.75", "energy of formation (kJ/mol)": "-1062"}
{"compound": "K2AuSbBr6", "a (Å)": "10.982", "volume per formula unit (Å³)": "331.1", "A–Br distance (Å)": "2.73", "energy of formation (kJ/mol)": "-926"}


# Mixtures of solids and their lowest-energy products at 0 K

2 SbBr3 + 3 Ca → 2 Sb + 3 CaBr2
Formation energies (kcal/mol): SbBr3 -60.0; Ca 0.0; Sb 0.0; CaBr2 -160.6.
ΔE = 2×(0.0) + 3×(-160.6) − 2×(-60.0) − 3×(0.0) ≈ -362 ± 5 kcal/mol

3 MoCl4 + 4 Cr → Mo + 4 CrCl2 + 2 MoCl2
Formation energies (kcal/mol): MoCl4 -110.6; Cr 0.0; Mo 0.0; CrCl2 -96.5; MoCl2 -74.1.
ΔE = 1×(0.0) + 4×(-96.5) + 2×(-74.1) − 3×(-110.6) − 4×(0.0) ≈ -202 ± 9 kcal/mol

PtF4 + 4 Ag → Pt + 4 AgF
Formation energies (kcal/mol): PtF4 -145; Ag 0; Pt 0; AgF -49.
ΔE = 1×(0) + 4×(-49) − 1×(-145) − 4×(0) = -51 ± 4 kcal/mol


SbBr3 + 3 Na -> Sb + 3 NaBr   −8.44 ± 0.14 eV
2 P2Se5 + 5 Zr -> 4 P + 5 ZrSe2   −22.28 ± 0.7 eV


SbBr3 + TlBr: no products of lower energy found

4 RuF3 + 3 Zr -> 4 Ru + 3 ZrF4
Formation energies (eV): RuF3 −6.595; Zr 0.000; Ru 0.000; ZrF4 −19.887.
ΔE = 4×(0.000) + 3×(−19.887) − 4×(−6.595) − 3×(0.000) ≈ −33.28 ± 0.4 eV


2 SbBr3 + 3 Sr = 2 Sb + 3 SrBr2   -1628 ± 20 kJ/mol
LaCl3 + Fe: no products of lower energy found
2 Tl2O3 + 2 Rh = Rh2O3 + Tl4O3   -59 ± 20 kJ/mol


# SbSBr3F6 polymorphs (±7 kJ/mol)

1) P2_12_12_1, 232.0 Å³ per formula unit, relative energy 2.0 kJ/mol
   Sb: 6 F at 1.87–1.89 Å
   S: 3 Br at 2.15 Å
   Br: 1 S at 2.15 Å
   F: 1 Sb at 1.87–1.89 Å

2) P2_1/c, 227.8 Å³ per formula unit, relative energy 0.0 kJ/mol
   Sb: 6 F at 1.87 Å
   S: 3 Br at 2.15 Å
   Br: 1 S at 2.15 Å
   F: 1 Sb at 1.87 Å


# SeBr polymorphs (±1.3 kJ/mol)

a) P2_1/c, 62.3 Å³ per formula unit, relative energy 0.4 kJ/mol
   Se: 1 Se at 2.25 Å, 1 Br at 2.37 Å
   Se: 1 Se at 2.25 Å, 1 Br at 2.38 Å
   Br: 1 Se at 2.37 Å
   Br: 1 Se at 2.38 Å
b) Aea2, 60.0 Å³ per formula unit, relative energy 0.0 kJ/mol
   Se: 1 Se at 2.27 Å, 1 Br at 2.37 Å
   Br: 1 Se at 2.37 Å


# Mixtures of solids and their lowest-energy products at 0 K

SiBr4 + Hg: no products of lower energy found
Bi2Se3 + SrSe: no products of lower energy found


# SiBr4 polymorphs (±3 kJ/mol)

a) P2_1/c, 163.2 Å³ per formula unit, energy above the lowest 0.5 kJ/mol
   Si: 4 Br at 2.18 Å
   Br: 1 Si at 2.18 Å
   Br: 1 Si at 2.18 Å
   Br: 1 Si at 2.18 Å
   Br: 1 Si at 2.19 Å
b) Pa-3, 162.6 Å³ per formula unit, energy above the lowest 0.0 kJ/mol
   Si: 4 Br at 2.18 Å
   Br: 1 Si at 2.18 Å
   Br: 1 Si at 2.19 Å


# Mixtures of solids and their lowest-energy products at 0 K

SiBr4 + AlBr3: no products of lower energy found
MgO + Re2O7 → MgRe2O8   -1.55 ± 0.18 eV
EuF3 + Rb → EuF2 + RbF   -1.60 ± 0.1 eV
AgI + SnI4: no products of lower energy found
BiF3 + HoF3: no products of lower energy found
3 PdBr2 + 2 Sc → 3 Pd + 2 ScBr3   -11.25 ± 0.2 eV
2 GeTe + 2 Os → OsGe2 + OsTe2   -0.51 ± 0.2 eV
3 PdO + 2 Fe → 3 Pd + Fe2O3   -5.09 ± 0.16 eV